Relaxed crystal structures (computed, machine-learned potential, ±0.03 eV/atom)

K2ZrSi2O7
Space group C2/m (No. 12), 96 atoms in the conventional cell
Cell: a = 14.017 Å, b = 11.051 Å, c = 8.972 Å, β = 107.52 °
K ×8; neighbours 12 O at 2.74–3.35 Å
K ×4; neighbours 10 O at 2.80–3.08 Å
K ×4; neighbours 11 O at 2.87–3.19 Å
Zr ×4; neighbours 6 O at 2.03–2.14 Å
Zr ×4; neighbours 6 O at 2.06–2.08 Å
Si ×8; neighbours 4 O at 1.61–1.66 Å
Si ×4; neighbours 4 O at 1.61–1.65 Å
Si ×4; neighbours 4 O at 1.60–1.65 Å
O ×4; neighbours 1 Si at 1.61 Å, 1 Zr at 2.14 Å, 3 K at 2.80–2.84 Å
O ×8; neighbours 1 Si at 1.61 Å, 1 Zr at 2.12 Å, 3 K at 2.74–2.96 Å
O ×8; neighbours 1 Si at 1.62 Å, 1 Zr at 2.06 Å, 3 K at 2.88–3.32 Å
O ×4; neighbours 2 Si at 1.66 Å, 4 K at 2.87–3.35 Å
O ×4; neighbours 1 Si at 1.61 Å, 1 Zr at 2.03 Å, 3 K at 3.08–3.25 Å
O ×8; neighbours 1 Si at 1.61 Å, 1 Zr at 2.08 Å, 3 K at 2.80–3.08 Å
O ×8; neighbours 1 Si at 1.60 Å, 1 Zr at 2.06 Å, 4 K at 2.97–3.34 Å
O ×8; neighbours 1 Si at 1.61 Å, 1 Zr at 2.07 Å, 3 K at 2.93–3.17 Å
O ×4; neighbours 2 Si at 1.65 Å, 3 K at 2.89–2.95 Å
Volume 165.7 Å³ per formula unit, formation energy −3.156 eV/atom

K2ZrSi2O7
Space group P2_1/c (No. 14), 48 atoms in the conventional cell
Cell: a = 9.515 Å, b = 5.561 Å, c = 14.091 Å, β = 117.42 °
K ×4; neighbours 10 O at 2.74–3.28 Å
K ×4; neighbours 10 O at 2.71–3.34 Å
Zr ×4; neighbours 6 O at 2.04–2.12 Å
Si ×4; neighbours 4 O at 1.61–1.66 Å
Si ×4; neighbours 4 O at 1.61–1.65 Å
O ×4; neighbours 2 Si at 1.65 Å, 3 K at 2.72–3.34 Å
O ×4; neighbours 1 Si at 1.61 Å, 1 Zr at 2.12 Å, 3 K at 2.71–2.89 Å
O ×4; neighbours 1 Si at 1.61 Å, 1 Zr at 2.09 Å, 3 K at 2.74–3.01 Å
O ×4; neighbours 1 Si at 1.61 Å, 1 Zr at 2.10 Å, 3 K at 2.84–3.03 Å
O ×4; neighbours 1 Si at 1.61 Å, 1 Zr at 2.07 Å, 3 K at 2.96–3.07 Å
O ×4; neighbours 1 Si at 1.61 Å, 1 Zr at 2.04 Å, 3 K at 2.89–3.28 Å
O ×4; neighbours 1 Si at 1.62 Å, 1 Zr at 2.07 Å, 2 K at 2.86–3.05 Å
Volume 165.5 Å³ per formula unit, formation energy −3.159 eV/atom

K2ZrSi3O9
Space group P6_3/m (No. 176), 30 atoms in the conventional cell
Cell: a = 6.886 Å, c = 10.202 Å
K ×4; neighbours 12 O at 2.78–3.46 Å
Zr ×2; neighbours 6 O at 2.08 Å
Si ×6; neighbours 4 O at 1.60–1.65 Å
O ×12; neighbours 1 Si at 1.60 Å, 1 Zr at 2.08 Å, 2 K at 2.78–3.11 Å
O ×6; neighbours 2 Si at 1.64 Å, 4 K at 3.24–3.46 Å
Volume 209.5 Å³ per formula unit, formation energy −3.181 eV/atom

K2ZrSi3O10
Space group P2_1/c (No. 14), 64 atoms in the conventional cell
Cell: a = 6.549 Å, b = 11.567 Å, c = 13.173 Å, β = 105.70 °
K ×4; neighbours 8 O at 2.69–3.24 Å
K ×4; neighbours 10 O at 2.80–3.35 Å
Zr ×4; neighbours 6 O at 2.05–2.11 Å
Si ×4; neighbours 4 O at 1.60–1.63 Å
Si ×4; neighbours 4 O at 1.60–1.65 Å
Si ×4; neighbours 4 O at 1.60–1.65 Å
O ×4; neighbours 1 Si at 1.60 Å, 1 Zr at 2.11 Å, 2 K at 2.69–3.04 Å
O ×4; neighbours 1 Si at 1.60 Å, 1 Zr at 2.08 Å, 2 K at 2.80–2.87 Å
O ×4; neighbours 1 Si at 1.60 Å, 1 Zr at 2.05 Å, 1 K at 3.25 Å
O ×4; neighbours 1 Si at 1.60 Å, 1 Zr at 2.08 Å, 1 K at 2.69 Å
O ×4; neighbours 1 Si at 1.60 Å, 1 Zr at 2.09 Å, 2 K at 2.96–2.98 Å
O ×4; neighbours 1 Si at 1.60 Å, 1 Zr at 2.11 Å, 1 K at 2.69 Å
O ×4; neighbours 2 Si at 1.63 Å, 2 K at 2.89–3.22 Å
O ×4; neighbours 2 Si at 1.63–1.65 Å, 2 K at 3.04–3.35 Å
O ×4; neighbours 2 Si at 1.65 Å, 2 K at 3.18–3.35 Å
O ×4; neighbours 3 K at 3.12–3.25 Å
Volume 240.2 Å³ per formula unit, formation energy −2.807 eV/atom

K2ZrSi3O11
Space group C222_1 (No. 20), 68 atoms in the conventional cell
Cell: a = 8.066 Å, b = 10.596 Å, c = 11.941 Å
K ×8; neighbours 8 O at 2.65–3.21 Å
Zr ×4; neighbours 6 O at 2.08–2.11 Å
Si ×4; neighbours 4 O at 1.61–1.64 Å
Si ×8; neighbours 4 O at 1.60–1.64 Å
O ×8; neighbours 1 Si at 1.61 Å, 1 Zr at 2.11 Å, 2 K at 2.73–3.08 Å
O ×8; neighbours 1 Si at 1.60 Å, 1 Zr at 2.08 Å, 1 K at 2.65 Å
O ×8; neighbours 2 Si at 1.64 Å, 1 K at 2.71 Å
O ×8; neighbours 1 Si at 1.60 Å, 1 Zr at 2.08 Å, 2 K at 3.12–3.21 Å
O ×4; neighbours 2 Si at 1.64 Å
O ×8; neighbours 2 K at 2.85–2.89 Å
Volume 255.1 Å³ per formula unit, formation energy −2.481 eV/atom

KSmO2
Space group R-3m (No. 166), 12 atoms in the conventional cell
Cell: a = 3.546 Å, c = 18.492 Å
K ×3; neighbours 6 O at 2.80 Å
Sm ×3; neighbours 6 O at 2.36 Å
O ×6; neighbours 3 Sm at 2.36 Å, 3 K at 2.80 Å
Volume 67.1 Å³ per formula unit, formation energy −2.968 eV/atom